Mixtures of solids and their lowest-energy products at 0 K (calculated, from a machine-learned potential)

TiF4 + 2 Eu = Ti + 2 EuF2   -7.65 ± 0.14 eV
PrCl3 + Cr: no products of lower energy found
3 CuS + 2 Er = 3 Cu + Er2S3   -10.29 ± 0.3 eV


HgTe + Bi2Te3: no products of lower energy found

3 PdO + Re -> 3 Pd + ReO3
Formation energies (kcal/mol): PdO −27; Re 0; Pd 0; ReO3 −145.
ΔE = 3×(0) + 1×(−145) − 3×(−27) − 1×(0) = −64 ± 3 kcal/mol

NaBr + CaBr2: no products of lower energy found

4 As2Te3 + 6 Ir -> 7 Te + IrAs3 + 5 IrAsTe
Formation energies (kcal/mol): As2Te3 −0.928; Ir 0.000; Te 0.000; IrAs3 −44.051; IrAsTe −35.635.
ΔE = 7×(0.000) + 1×(−44.051) + 5×(−35.635) − 4×(−0.928) − 6×(0.000) ≈ −219 ± 20 kcal/mol


8 TiF4 + 16 GeF2 -> Ge + 5 Ge3F8 + 8 TiF3   −351 ± 80 kJ/mol
KCl + Rh: no products of lower energy found
NaI + PdI2: no products of lower energy found
HgCl2 + Ba -> Hg + BaCl2   −635 ± 8 kJ/mol
MoSe2 + 2 Be -> Mo + 2 BeSe   −185 ± 18 kJ/mol
TlF3 + XeF6: no products of lower energy found
PbS + SrS: no products of lower energy found
Ce2O3 + Hf: no products of lower energy found